# Relaxed crystal structures (computed, from a machine-learned potential, ±3 kJ/mol per atom)

### Sr2FeSnO6
Space group P4/mmm (No. 123), 10 atoms in the conventional cell
Cell: a = 3.955 Å, c = 7.800 Å
Sr ×2 at 0.0000 0.0000 0.7346
Fe ×1 at 0.5000 0.5000 0.5000
Sn ×1 at 0.5000 0.5000 0.0000
O ×2 at 0.5000 0.5000 0.7372
O ×2 at 0.5000 0.0000 0.0000
O ×2 at 0.5000 0.0000 0.5000
Volume 122.0 Å³ per formula unit, formation energy -2301 kJ/mol

### Sr2FeSnO6
Space group Cmmm (No. 65), 40 atoms in the conventional cell
Cell: a = 7.917 Å, b = 15.611 Å, c = 3.954 Å
Sr ×8 at 0.7518 0.8825 0.5000
Fe ×2 at 0.0000 0.0000 0.0000
Fe ×2 at 0.5000 0.0000 0.0000
Sn ×4 at 0.0000 0.2502 0.0000
O ×4 at 0.0000 0.8818 0.0000
O ×4 at 0.5000 0.8807 0.0000
O ×4 at 0.7500 0.2500 0.0000
O ×4 at 0.0000 0.2473 0.5000
O ×4 at 0.7591 0.0000 0.0000
O ×2 at 0.0000 0.0000 0.5000
O ×2 at 0.5000 0.0000 0.5000
Volume 122.2 Å³ per formula unit, formation energy -2301 kJ/mol